# Crystal structures (computed, from a machine-learned potential, ±1.2 kcal/mol per atom)

Ba3Ir2N4
Space group P2_1/c (No. 14), 36 atoms in the conventional cell
Cell: a = 6.911 Å, b = 10.112 Å, c = 12.192 Å, β = 116.98 °
Ba ×4 at 0.4965 0.8686 0.5847; neighbours 5 N at 2.56–3.23 Å
Ba ×4 at 0.1133 0.1676 0.6344; neighbours 5 N at 2.68–3.03 Å
Ba ×4 at 0.7924 0.4932 0.5765; neighbours 5 N at 2.69–3.17 Å
Ir ×4 at 0.6738 0.3964 0.2939; neighbours 3 N at 1.82–1.96 Å, 1 Ir at 2.57 Å
Ir ×4 at 0.0689 0.6995 0.1701; neighbours 2 N at 1.79–1.92 Å, 1 Ir at 2.57 Å
N ×4 at 0.7819 0.5633 0.3355; neighbours 1 Ir at 1.82 Å, 4 Ba at 2.70–2.99 Å
N ×4 at 0.4655 0.3742 0.3492; neighbours 1 Ir at 1.86 Å, 4 Ba at 2.56–2.92 Å
N ×4 at 0.8781 0.5767 0.0784; neighbours 1 Ir at 1.79 Å, 4 Ba at 2.73–3.23 Å
N ×4 at 0.7246 0.2816 0.1803; neighbours 2 Ir at 1.92–1.96 Å, 3 Ba at 3.01–3.17 Å
Volume 189.8 Å³ per formula unit, formation energy -58 kcal/mol

Ba4Ir3N7
Space group Pc (No. 7), 56 atoms in the conventional cell
Cell: a = 10.901 Å, b = 6.326 Å, c = 18.637 Å, β = 124.48 °
Ba ×2 at 0.1398 0.2854 0.5887; neighbours 7 N at 2.72–3.58 Å
Ba ×2 at 0.8690 0.7864 0.4249; neighbours 6 N at 2.66–3.07 Å
Ba ×2 at 0.2984 0.7248 0.5286; neighbours 6 N at 2.69–3.63 Å
Ba ×2 at 0.7079 0.2832 0.4640; neighbours 6 N at 2.73–3.07 Å
Ba ×2 at 0.2655 0.1793 0.3669; neighbours 7 N at 2.72–3.55 Å
Ba ×2 at 0.7228 0.8085 0.6044; neighbours 7 N at 2.71–3.12 Å
Ba ×2 at 0.9757 0.3305 0.7364; neighbours 6 N at 2.74–3.40 Å
Ba ×2 at 0.5008 0.0690 0.7427; neighbours 6 N at 2.68–3.00 Å
Ir ×2 at 0.3994 0.5558 0.7645; neighbours 4 N at 1.95–2.04 Å
Ir ×2 at 0.6425 0.4161 0.2563; neighbours 4 N at 1.94–2.04 Å
Ir ×2 at 0.5521 0.3035 0.5786; neighbours 3 N at 1.78–1.91 Å
Ir ×2 at 0.4293 0.6803 0.3959; neighbours 3 N at 1.80–1.91 Å
Ir ×2 at 0.9591 0.2448 0.3646; neighbours 4 N at 1.84–1.93 Å
Ir ×2 at 0.0583 0.7821 0.6332; neighbours 3 N at 1.82–1.88 Å
N ×2 at 0.0852 0.0295 0.4364; neighbours 1 Ir at 1.86 Å, 4 Ba at 2.72–3.05 Å
N ×2 at 0.9387 0.0240 0.5850; neighbours 1 Ir at 1.88 Å, 5 Ba at 2.72–3.25 Å
N ×2 at 0.5149 0.0672 0.9081; neighbours 1 Ir at 1.80 Å, 4 Ba at 2.82–3.12 Å
N ×2 at 0.4953 0.9502 0.0913; neighbours 1 Ir at 1.78 Å, 4 Ba at 2.71–3.55 Å
N ×2 at 0.9668 0.2468 0.2688; neighbours 1 Ir at 1.84 Å, 3 Ba at 2.71–2.75 Å
N ×2 at 0.0436 0.5112 0.9275; neighbours 1 Ir at 1.84 Å, 4 Ba at 2.66–3.40 Å
N ×2 at 0.9349 0.4493 0.0874; neighbours 1 Ir at 1.84 Å, 5 Ba at 2.78–3.07 Å
N ×2 at 0.4280 0.4846 0.6729; neighbours 2 Ir at 1.95–2.04 Å, 3 Ba at 2.69–2.89 Å
N ×2 at 0.6086 0.5710 0.3332; neighbours 2 Ir at 1.94–2.04 Å, 3 Ba at 2.68–2.73 Å
N ×2 at 0.7581 0.8360 0.8225; neighbours 2 Ir at 1.93–1.97 Å, 3 Ba at 2.74–3.07 Å
N ×2 at 0.2599 0.1999 0.2083; neighbours 2 Ir at 1.82–2.00 Å, 4 Ba at 2.88–3.63 Å
N ×2 at 0.4905 0.4992 0.9893; neighbours 2 Ir at 1.86–1.87 Å, 4 Ba at 2.94–3.00 Å
N ×2 at 0.2607 0.4127 0.7865; neighbours 2 Ir at 1.91–1.99 Å, 3 Ba at 2.74–3.24 Å
N ×2 at 0.6939 0.5478 0.1829; neighbours 2 Ir at 1.91–1.94 Å, 2 Ba at 2.75–2.80 Å
Volume 264.8 Å³ per formula unit, formation energy -24 kcal/mol

Ba3IrN3
Space group P6_3/m (No. 176), 14 atoms in the conventional cell
Cell: a = 8.050 Å, c = 5.574 Å
Ba ×6 at 0.8995 0.6344 0.2500; neighbours 5 N at 2.82–2.95 Å
Ir ×2 at 0.6667 0.3333 0.7500; neighbours 3 N at 1.88 Å
N ×6 at 0.8890 0.5766 0.7500; neighbours 1 Ir at 1.88 Å, 5 Ba at 2.82–2.95 Å
Volume 156.4 Å³ per formula unit, formation energy -72 kcal/mol

BaIrN2
Space group Cmce (No. 64), 32 atoms in the conventional cell
Cell: a = 6.001 Å, b = 13.261 Å, c = 7.527 Å
Ba ×8 at 0.0000 0.6374 0.5830; neighbours 8 N at 2.73–3.24 Å
Ir ×8 at 0.0000 0.9124 0.6325; neighbours 3 N at 1.78–1.89 Å
N ×8 at 0.0000 0.6713 0.9480; neighbours 1 Ir at 1.78 Å, 4 Ba at 2.73–3.04 Å
N ×8 at 0.7500 0.9681 0.7500; neighbours 2 Ir at 1.89 Å, 4 Ba at 2.98–3.24 Å
Volume 74.9 Å³ per formula unit, formation energy -1 kcal/mol

NaBa4Ir3O12
Space group Im-3m (No. 229), 40 atoms in the conventional cell
Cell: a = 8.133 Å
Ba ×8 at 0.7500 0.2500 0.7500; neighbours 12 O at 2.88 Å
Na ×2 at 0.0000 0.0000 0.0000; neighbours 6 O at 2.20 Å
Ir ×6 at 0.5000 0.5000 0.0000; neighbours 6 O at 1.87–2.03 Å
O ×12 at 0.5000 0.0000 0.2500; neighbours 2 Ir at 2.03 Å, 4 Ba at 2.88 Å
O ×12 at 0.0000 0.0000 0.7299; neighbours 1 Ir at 1.87 Å, 1 Na at 2.20 Å, 4 Ba at 2.88 Å
Volume 268.9 Å³ per formula unit, formation energy -853 kcal/mol

NaBa3IrRuO9
Space group P6_3mc (No. 186), 30 atoms in the conventional cell
Cell: a = 5.839 Å, c = 14.473 Å
Ba ×2 at 0.0000 0.0000 0.2520; neighbours 12 O at 2.91–2.96 Å
Ba ×2 at 0.3333 0.6667 0.9098; neighbours 12 O at 2.92–3.04 Å
Ba ×2 at 0.6667 0.3333 0.0894; neighbours 12 O at 2.92–3.03 Å
Na ×2 at 0.0000 0.0000 0.0004; neighbours 6 O at 2.20 Å
Ir ×2 at 0.3333 0.6667 0.1576; neighbours 6 O at 1.86–2.01 Å
Ru ×2 at 0.6667 0.3333 0.8461; neighbours 6 O at 1.84–2.09 Å
O ×6 at 0.6471 0.8236 0.4110; neighbours 1 Ru at 1.84 Å, 1 Na at 2.20 Å, 4 Ba at 2.91–3.03 Å
O ×6 at 0.3546 0.1773 0.5891; neighbours 1 Ir at 1.86 Å, 1 Na at 2.21 Å, 4 Ba at 2.92–3.04 Å
O ×6 at 0.0311 0.5156 0.2480; neighbours 1 Ir at 2.01 Å, 1 Ru at 2.09 Å, 4 Ba at 2.92–2.98 Å
Volume 213.7 Å³ per formula unit, formation energy -693 kcal/mol


# Ba3LIr2O9 (P6_3/mmc), L = La, Pr, Sm and Lu (±0.7 kcal/mol per atom)

| compound | a (Å) | c (Å) | volume per formula unit (Å³) | L–O distance (Å) | formation energy (kcal/mol) |
| --- | --- | --- | --- | --- | --- |
| Ba3LaIr2O9 | 5.920 | 15.049 | 228.4 | 2.31 | -796 |
| Ba3PrIr2O9 | 5.871 | 14.571 | 217.5 | 2.18 | -811 |
| Ba3SmIr2O9 | 5.888 | 14.660 | 220.1 | 2.23 | -811 |
| Ba3LuIr2O9 | 5.828 | 14.412 | 211.9 | 2.15 | -827 |


# Crystal structures

### Ba2LaIrO6
Space group R-3 (No. 148), 30 atoms in the conventional cell
Cell: a = 6.067 Å, c = 14.616 Å
Ba ×6 at 0.0000 0.0000 0.2519; neighbours 12 O at 2.78–3.30 Å
La ×3 at 0.0000 0.0000 0.0000; neighbours 6 O at 2.34 Å
Ir ×3 at 0.0000 0.0000 0.5000; neighbours 6 O at 1.96 Å
O ×18 at 0.8061 0.6979 0.4231; neighbours 1 Ir at 1.96 Å, 1 La at 2.34 Å, 4 Ba at 2.78–3.30 Å
Volume 155.3 Å³ per formula unit, formation energy -585 kcal/mol
Same arrangement of atoms: Ba2LuBiO6, Ba2PbCeO6, Ba2BiTaO6, Ba2PrSbO6

### Ba3LaIr2O9
Space group C2/c (No. 15), 60 atoms in the conventional cell
Cell: a = 5.949 Å, b = 10.257 Å, c = 14.959 Å, β = 91.61 °
Ba ×8 at 0.4928 0.1657 0.3997; neighbours 12 O at 2.73–3.47 Å
Ba ×4 at 0.5000 0.5036 0.2500; neighbours 12 O at 2.77–3.30 Å
La ×4 at 0.0000 0.0000 0.0000; neighbours 6 O at 2.31–2.33 Å
Ir ×8 at 0.5149 0.8339 0.1672; neighbours 6 O at 1.94–2.05 Å, 1 Ir at 2.49 Å
O ×8 at 0.5302 0.6767 0.0953; neighbours 1 Ir at 1.94 Å, 1 La at 2.31 Å, 4 Ba at 2.84–3.34 Å
O ×8 at 0.7369 0.7579 0.2594; neighbours 2 Ir at 2.04 Å, 4 Ba at 2.73–3.06 Å
O ×8 at 0.3017 0.0922 0.5802; neighbours 1 Ir at 1.94 Å, 1 La at 2.33 Å, 4 Ba at 2.93–3.30 Å
O ×8 at 0.7618 0.9090 0.1023; neighbours 1 Ir at 1.94 Å, 1 La at 2.31 Å, 4 Ba at 2.77–3.47 Å
O ×4 at 0.5000 0.0077 0.7500; neighbours 2 Ir at 2.05 Å, 4 Ba at 2.86–2.98 Å
Volume 228.1 Å³ per formula unit, formation energy -796 kcal/mol

### LiBa4Ir3O12
Space group P-1 (No. 2), 60 atoms in the conventional cell
Cell: a = 5.739 Å, b = 9.964 Å, c = 15.277 Å, α = 108.71 °, β = 100.03 °, γ = 90.14 °
Ba ×2 at 0.8742 0.8744 0.7505; neighbours 12 O at 2.84–2.99 Å
Ba ×2 at 0.3689 0.3706 0.7422; neighbours 12 O at 2.73–3.40 Å
Ba ×2 at 0.2868 0.6241 0.5820; neighbours 12 O at 2.82–3.13 Å
Ba ×2 at 0.7918 0.1251 0.5846; neighbours 12 O at 2.83–3.01 Å
Ba ×2 at 0.0448 0.7217 0.0933; neighbours 12 O at 2.70–3.29 Å
Ba ×2 at 0.5398 0.2005 0.0860; neighbours 12 O at 2.71–3.27 Å
Li ×2 at 0.2501 0.2483 0.4976; neighbours 6 O at 2.07–2.15 Å
Li ×1 at 0.0000 0.0000 0.0000; neighbours 6 O at 2.08–2.11 Å
Ir ×2 at 0.6747 0.0065 0.3448; neighbours 6 O at 1.88–2.05 Å
Ir ×2 at 0.1779 0.5046 0.3418; neighbours 6 O at 1.89–2.05 Å
Ir ×2 at 0.9326 0.5890 0.8488; neighbours 6 O at 1.87–2.03 Å
Ir ×2 at 0.4243 0.0913 0.8443; neighbours 6 O at 1.90–2.05 Å
Ir ×1 at 0.5000 0.5000 0.0000; neighbours 6 O at 1.98–2.02 Å
O ×2 at 0.0504 0.8762 0.5876; neighbours 1 Ir at 1.89 Å, 1 Li at 2.09 Å, 4 Ba at 2.84–2.92 Å
O ×2 at 0.5483 0.3787 0.5876; neighbours 1 Ir at 1.89 Å, 1 Li at 2.13 Å, 4 Ba at 2.76–2.90 Å
O ×2 at 0.2847 0.1144 0.5812; neighbours 1 Ir at 1.89 Å, 1 Li at 2.11 Å, 4 Ba at 2.83–2.90 Å
O ×2 at 0.7802 0.6202 0.5870; neighbours 1 Ir at 1.89 Å, 1 Li at 2.10 Å, 4 Ba at 2.82–2.92 Å
O ×2 at 0.5290 0.8762 0.5842; neighbours 1 Ir at 1.88 Å, 1 Li at 2.07 Å, 4 Ba at 2.86–2.94 Å
O ×2 at 0.0258 0.3810 0.5838; neighbours 1 Ir at 1.90 Å, 1 Li at 2.15 Å, 4 Ba at 2.82–2.88 Å
O ×2 at 0.2292 0.4645 0.0596; neighbours 2 Ir at 2.01 Å, 4 Ba at 2.70–3.40 Å
O ×2 at 0.7781 0.9510 0.0811; neighbours 1 Ir at 1.90 Å, 1 Li at 2.08 Å, 4 Ba at 2.79–2.99 Å
O ×2 at 0.0347 0.2172 0.0813; neighbours 1 Ir at 1.87 Å, 1 Li at 2.11 Å, 4 Ba at 2.86–2.96 Å
O ×2 at 0.5351 0.7001 0.0834; neighbours 2 Ir at 1.98–2.01 Å, 4 Ba at 2.85–3.02 Å
O ×2 at 0.7414 0.4517 0.0951; neighbours 2 Ir at 2.00 Å, 4 Ba at 2.71–3.29 Å
O ×2 at 0.2956 0.9511 0.0852; neighbours 1 Ir at 1.90 Å, 1 Li at 2.11 Å, 4 Ba at 2.75–2.89 Å
O ×2 at 0.6022 0.1190 0.7461; neighbours 2 Ir at 2.03 Å, 4 Ba at 2.86–2.91 Å
O ×2 at 0.0957 0.6199 0.7498; neighbours 2 Ir at 2.01 Å, 4 Ba at 2.84–3.02 Å
O ×2 at 0.3779 0.8934 0.7545; neighbours 2 Ir at 1.99–2.05 Å, 4 Ba at 2.85–3.07 Å
O ×2 at 0.8795 0.3901 0.7537; neighbours 2 Ir at 2.03 Å, 4 Ba at 2.85–3.01 Å
O ×2 at 0.1439 0.1192 0.7501; neighbours 2 Ir at 2.03–2.05 Å, 4 Ba at 2.81–2.97 Å
O ×2 at 0.6458 0.6150 0.7595; neighbours 2 Ir at 2.02–2.05 Å, 4 Ba at 2.82–3.13 Å
Volume 271.1 Å³ per formula unit, formation energy -889 kcal/mol